# Polymorphs of Li4Cr3Fe2V3O16 (computed, from a machine-learned potential, ±7 meV/atom)

A) Cm, 272.5 Å³ per formula unit, relative energy 3 meV/atom; a = 9.910 Å, b = 5.810 Å, c = 9.466 Å, β = 90.4 °
   Li: 4 O at 1.76–1.96 Å
   V: 6 O at 1.77–2.05 Å, 0 to 1 V at 2.85 Å
   Cr: 6 O at 1.93–2.03 Å
   Fe: 6 O at 1.93–2.30 Å
   O: 1 Li at 1.76–1.96 Å, 0 to 1 Fe at 1.93–2.30 Å, 0 to 2 Cr at 1.93–2.03 Å, 0 to 2 V at 1.77–2.05 Å

B) P1, 273.3 Å³ per formula unit, relative energy 0 meV/atom; a = 5.748 Å, b = 5.759 Å, c = 9.487 Å, α = 89.3 °, β = 88.7 °, γ = 60.5 °
   Li: 4 O at 1.77–1.96 Å
   V: 6 O at 1.72–2.20 Å, 0 to 1 V at 2.82 Å
   Cr: 6 O at 1.94–2.04 Å
   Fe: 6 O at 1.90–2.38 Å
   O: 1 Li at 1.77–1.96 Å, 0 to 1 Fe at 1.90–2.38 Å, 0 to 2 V at 1.72–2.20 Å, 0 to 2 Cr at 1.94–2.04 Å

# Polymorphs of Li4Cr3Fe3O12 (±3 kcal/mol)

1) P-1, 211.8 Å³ per formula unit, relative energy 0.0 kcal/mol
   Li: 6 O at 2.06–2.33 Å
   Cr: 6 O at 1.85–2.01 Å
   Fe: 6 O at 1.94–2.10 Å
   O: 1 to 2 Fe at 1.94–2.10 Å, 1 to 2 Cr at 1.85–2.01 Å, 2 Li at 2.06–2.33 Å
2) F222, 204.0 Å³ per formula unit, relative energy 1.4 kcal/mol
   Li: 4 to 6 O at 1.93–2.43 Å
   Cr: 6 O at 1.90–1.99 Å
   Fe: 6 O at 1.93–2.06 Å
   O: 1 to 2 Li at 1.93–2.43 Å, 1 to 2 Cr at 1.90–1.99 Å, 1 to 2 Fe at 1.93–2.06 Å

# Polymorphs of Li4Cr3Fe5O16 (±4 kcal/mol)

1) P1, 272.3 Å³ per formula unit, energy above the lowest 0.0 kcal/mol
   Li: 4 O at 1.75–1.98 Å
   Cr: 6 O at 1.78–2.08 Å
   Fe: 6 O at 1.85–2.21 Å
   O: 0 to 2 Cr at 1.78–2.08 Å, 1 Li at 1.75–1.98 Å, 1 to 3 Fe at 1.85–2.21 Å
2) Cm, 264.2 Å³ per formula unit, energy above the lowest 7.5 kcal/mol
   Li: 4 O at 1.74–2.00 Å
   Cr: 6 O at 1.93–1.98 Å
   Fe: 6 O at 1.85–2.13 Å
   O: 1 Li at 1.74–2.00 Å, 1 to 3 Fe at 1.85–2.13 Å, 0 to 2 Cr at 1.93–1.98 Å